# Crystal structures (computed, machine-learned potential, ±0.7 kcal/mol per atom)

Li5Ni5O9F
Space group P1 (No. 1), 20 atoms in the conventional cell
Cell: a = 4.949 Å, b = 5.722 Å, c = 6.551 Å, α = 102.81 °, β = 98.79 °, γ = 107.39 °
Li ×1 at 0.7910 0.1080 0.6045
Li ×1 at 0.6151 0.6971 0.2014
Li ×1 at 0.3982 0.3053 0.8040
Li ×1 at 0.1976 0.9010 0.3980
Li ×1 at 0.0008 0.4895 0.0013
Ni ×1 at 0.8006 0.5999 0.6001
Ni ×1 at 0.6070 0.2100 0.1964
Ni ×1 at 0.3973 0.7988 0.7926
Ni ×1 at 0.2063 0.4027 0.3956
Ni ×1 at 0.9901 0.0031 0.9983
O ×1 at 0.9233 0.0665 0.2816
O ×1 at 0.9269 0.5461 0.3109
O ×1 at 0.6727 0.1268 0.8926
O ×1 at 0.6914 0.6783 0.9010
O ×1 at 0.5012 0.2753 0.4926
O ×1 at 0.5078 0.7298 0.5035
O ×1 at 0.2814 0.3221 0.0911
O ×1 at 0.0967 0.4745 0.6987
O ×1 at 0.0920 0.9284 0.7229
F ×1 at 0.3028 0.8367 0.1129
Volume 167.8 Å³ per formula unit, formation energy -760 kcal/mol

---

Li3Ni4O4F3
Space group I4/mmm (No. 139), 28 atoms in the conventional cell
Cell: a = 2.914 Å, c = 28.631 Å
Li ×4 at 0.5000 0.5000 0.5689
Li ×2 at 0.0000 0.0000 0.5000
Ni ×4 at 0.0000 0.0000 0.6411
Ni ×4 at 0.5000 0.5000 0.7131
O ×4 at 0.5000 0.5000 0.6401
O ×4 at 0.0000 0.0000 0.7135
F ×4 at 0.0000 0.0000 0.5673
F ×2 at 0.5000 0.5000 0.5000
Volume 121.5 Å³ per formula unit, formation energy -660 kcal/mol

---

Li7NiOF7
Space group Cm (No. 8), 32 atoms in the conventional cell
Cell: a = 12.362 Å, b = 2.867 Å, c = 9.479 Å, β = 128.38 °
Li ×2 at 0.6205 0.5000 0.3633
Li ×2 at 0.7406 0.5000 0.7378
Li ×2 at 0.3848 0.0000 0.1418
Li ×2 at 0.6290 0.0000 0.8709
Li ×2 at 0.4995 0.0000 0.4979
Li ×2 at 0.3701 0.5000 0.6143
Li ×2 at 0.2503 0.5000 0.2612
Ni ×2 at 0.5062 0.5000 0.0169
O ×2 at 0.5619 0.0000 0.1853
F ×2 at 0.8067 0.0000 0.9272
F ×2 at 0.6889 0.0000 0.5670
F ×2 at 0.5619 0.5000 0.6877
F ×2 at 0.4338 0.5000 0.3164
F ×2 at 0.4380 0.0000 0.8107
F ×2 at 0.3181 0.0000 0.4452
F ×2 at 0.1901 0.0000 0.0564
Volume 131.7 Å³ per formula unit, formation energy -1066 kcal/mol